## Relaxed crystal structure (computed, ±0.05 eV/atom)

### MgLa2Ni9
Space group R3m (No. 160), 36 atoms in the conventional cell
Cell: a = 4.999 Å, c = 24.231 Å
La ×3 at 0.0000 0.0000 0.0040; neighbours 18 Ni at 2.89–3.26 Å, 1 Mg at 3.25 Å, 7 La at 3.55–5.00 Å
La ×3 at 0.6667 0.3333 0.1907; neighbours 12 Ni at 2.89–2.98 Å, 3 Mg at 3.15 Å, 7 La at 3.55–5.00 Å
Mg ×3 at 0.0000 0.0000 0.1383; neighbours 12 Ni at 2.83–3.08 Å, 4 La at 3.15–3.25 Å
Ni ×3 at 0.6667 0.3333 0.0002; neighbours 9 Ni at 2.47–2.89 Å, 3 La at 2.89 Å
Ni ×3 at 0.0000 0.0000 0.3324; neighbours 9 Ni at 2.45–2.89 Å, 3 La at 2.89 Å
Ni ×9 at 0.6678 0.8339 0.2507; neighbours 7 Ni at 2.45–2.52 Å, 4 La at 2.89–3.26 Å, 1 Mg at 3.08 Å
Ni ×9 at 0.0012 0.5006 0.0832; neighbours 7 Ni at 2.46–2.51 Å, 2 Mg at 2.83 Å, 3 La at 2.98–3.15 Å
Ni ×3 at 0.3333 0.6667 0.1656; neighbours 6 Ni at 2.46–2.52 Å, 3 La at 2.95 Å, 3 Mg at 2.96 Å
Volume 174.8 Å³ per formula unit, formation energy -0.268 eV/atom
Same arrangement of atoms: MgPr2Ni9, MgCe2Co9